## Relaxed crystal structure (computed, ±5 kJ/mol per atom)

### K2Co3H6S3O16
Space group Cmc2_1 (No. 36), 120 atoms in the conventional cell
Cell: a = 17.711 Å, b = 7.511 Å, c = 9.714 Å
K ×8 at 0.6928 0.4527 0.2324; neighbours 11 O at 2.83–3.47 Å
Co ×4 at 0.5000 0.3020 0.9688; neighbours 6 O at 2.08–2.19 Å
Co ×8 at 0.9139 0.4652 0.1846; neighbours 6 O at 2.04–2.12 Å
H ×8 at 0.8340 0.2611 0.0205; neighbours 1 O at 0.98 Å
H ×8 at 0.9131 0.1699 0.0259; neighbours 1 O at 0.97 Å
H ×4 at 0.5000 0.2990 0.7192; neighbours 1 O at 0.97 Å
H ×4 at 0.5000 0.9713 0.9688; neighbours 1 O at 0.96 Å
S ×8 at 0.8245 0.6966 0.9570; neighbours 4 O at 1.46–1.49 Å
S ×4 at 0.0000 0.1828 0.7903; neighbours 4 O at 1.47 Å
O ×8 at 0.8763 0.2330 0.0818; neighbours 2 H at 0.97 Å, 1 Co at 2.12 Å, 1 K at 2.84 Å
O ×4 at 0.5000 0.1894 0.7717; neighbours 1 H at 0.97 Å, 3 Co at 2.09 Å
O ×4 at 0.5000 0.0458 0.0496; neighbours 1 H at 0.96 Å, 3 Co at 2.08–2.10 Å
O ×8 at 0.8832 0.8374 0.9642; neighbours 1 S at 1.49 Å, 1 Co at 2.09 Å, 2 K at 3.06 Å
O ×8 at 0.8225 0.5999 0.0897; neighbours 1 S at 1.48 Å, 1 Co at 2.12 Å, 2 K at 2.90–3.00 Å
O ×8 at 0.7515 0.7823 0.9333; neighbours 1 S at 1.46 Å, 3 K at 2.83–3.32 Å
O ×8 at 0.8402 0.5738 0.8433; neighbours 1 S at 1.47 Å, 1 Co at 2.04 Å, 1 K at 2.83 Å
O ×4 at 0.5000 0.5770 0.9187; neighbours 1 S at 1.48 Å, 1 Co at 2.12 Å
O ×4 at 0.5000 0.5641 0.6695; neighbours 1 S at 1.47 Å, 1 Co at 2.19 Å, 2 K at 3.47 Å
O ×8 at 0.5682 0.7945 0.7911; neighbours 1 S at 1.47 Å, 1 Co at 2.10 Å, 1 K at 2.94 Å
Volume 323.1 Å³ per formula unit, formation energy -4562 kJ/mol